Crystal structures (computed, from a machine-learned potential, ±0.05 eV per atom)

DyMn6GaGe5
Space group P-6m2 (No. 187), 13 atoms in the conventional cell
Cell: a = 5.174 Å, c = 8.200 Å
Dy ×1 at 0.3333 0.6667 0.0000; neighbours 8 Ge at 2.83–2.99 Å, 12 Mn at 3.29 Å
Mn ×6 at 0.8328 0.1672 0.7518; neighbours 5 Ge at 2.52–2.71 Å, 1 Ga at 2.55 Å, 4 Mn at 2.58–2.60 Å, 2 Dy at 3.29 Å
Ga ×1 at 0.0000 0.0000 0.5000; neighbours 6 Mn at 2.55 Å, 3 Ge at 2.99 Å
Ge ×1 at 0.6667 0.3333 0.0000; neighbours 6 Mn at 2.52 Å, 3 Dy at 2.99 Å
Ge ×1 at 0.0000 0.0000 0.0000; neighbours 6 Mn at 2.53 Å, 3 Dy at 2.99 Å
Ge ×2 at 0.3333 0.6667 0.6549; neighbours 1 Ge at 2.54 Å, 6 Mn at 2.71 Å, 1 Dy at 2.83 Å
Ge ×1 at 0.6667 0.3333 0.5000; neighbours 6 Mn at 2.55 Å, 3 Ga at 2.99 Å
Volume 190.1 Å³ per formula unit, formation energy -4.39 eV per formula unit
Same arrangement of atoms: ScMn6GaGe5

Dy3Ir3Ga8
Space group Immm (No. 71), 28 atoms in the conventional cell
Cell: a = 4.156 Å, b = 9.700 Å, c = 12.245 Å
Dy ×2 at 0.5000 0.0000 0.0000; neighbours 12 Ga at 3.15–3.20 Å, 4 Ir at 3.41 Å, 4 Dy at 4.02–4.16 Å
Dy ×4 at 0.5000 0.0000 0.6720; neighbours 4 Ir at 2.96–3.00 Å, 12 Ga at 3.00–3.74 Å, 4 Dy at 4.02–4.21 Å
Ga ×8 at 0.5000 0.7149 0.8771; neighbours 3 Ir at 2.57 Å, 4 Ga at 2.63–3.01 Å, 4 Dy at 3.00–3.74 Å
Ga ×8 at 0.0000 0.1300 0.1695; neighbours 4 Ga at 2.52–2.67 Å, 1 Ir at 2.53 Å, 5 Dy at 3.11–3.59 Å
Ir ×2 at 0.0000 0.0000 0.5000; neighbours 4 Ga at 2.57 Å, 4 Dy at 2.96 Å, 4 Ir at 2.99 Å
Ir ×4 at 0.0000 0.2790 0.0000; neighbours 6 Ga at 2.53–2.57 Å, 2 Ir at 2.99 Å, 4 Dy at 3.00–3.41 Å
Volume 246.8 Å³ per formula unit, formation energy -10.52 eV per formula unit

Dy2Ir3Ga9
Space group Cmcm (No. 63), 56 atoms in the conventional cell
Cell: a = 12.933 Å, b = 7.503 Å, c = 9.399 Å
Dy ×8 at 0.6643 0.1662 0.2500; neighbours 11 Ga at 2.98–3.10 Å, 6 Ir at 3.40–3.44 Å, 3 Dy at 4.25–4.36 Å
Ga ×4 at 0.5000 0.8722 0.2500; neighbours 2 Ir at 2.54 Å, 6 Ga at 2.71 Å, 2 Dy at 3.06 Å
Ga ×16 at 0.3327 0.8325 0.4214; neighbours 3 Ir at 2.54–2.61 Å, 5 Ga at 2.71–2.91 Å, 3 Dy at 2.98–3.09 Å
Ga ×8 at 0.5000 0.6673 0.9357; neighbours 3 Ir at 2.57–2.62 Å, 5 Ga at 2.77–2.83 Å, 2 Dy at 3.02 Å
Ga ×8 at 0.3959 0.5572 0.2500; neighbours 2 Ir at 2.54 Å, 6 Ga at 2.69–2.77 Å, 2 Dy at 3.03–3.10 Å
Ir ×8 at 0.6715 0.5000 0.5000; neighbours 8 Ga at 2.54–2.62 Å, 4 Dy at 3.40–3.44 Å
Ir ×4 at 0.5000 0.0000 0.5000; neighbours 8 Ga at 2.54–2.61 Å, 4 Dy at 3.40 Å
Volume 228.0 Å³ per formula unit, formation energy -10.79 eV per formula unit

LiDy2Ga
Space group Fm-3m (No. 225), 16 atoms in the conventional cell
Cell: a = 7.131 Å
Li ×4 at 0.0000 0.0000 0.5000; neighbours 8 Dy at 3.09 Å
Dy ×8 at 0.7500 0.7500 0.2500; neighbours 4 Li at 3.09 Å, 4 Ga at 3.09 Å, 6 Dy at 3.57 Å
Ga ×4 at 0.0000 0.0000 0.0000; neighbours 8 Dy at 3.09 Å
Volume 90.7 Å³ per formula unit, formation energy -1.42 eV per formula unit
Same arrangement of atoms: Eu2HgGa, Y2IrZn, Pm2AuSn, MgEu2Sn

MgDy2Ga
Space group Fm-3m (No. 225), 16 atoms in the conventional cell
Cell: a = 7.223 Å
Dy ×8 at 0.7500 0.2500 0.2500; neighbours 4 Mg at 3.13 Å, 4 Ga at 3.13 Å, 6 Dy at 3.61 Å
Mg ×4 at 0.0000 0.5000 0.5000; neighbours 8 Dy at 3.13 Å
Ga ×4 at 0.5000 0.5000 0.5000; neighbours 8 Dy at 3.13 Å
Volume 94.2 Å³ per formula unit, formation energy -1.58 eV per formula unit
Same arrangement of atoms: MgSm2In, Ca2ZnIn, LiYb2Hg, Y2CdHg

DyMnGa
Space group P-62m (No. 189), 9 atoms in the conventional cell
Cell: a = 7.058 Å, c = 4.254 Å
Dy ×3 at 0.4227 0.0000 0.0000; neighbours 5 Ga at 2.98 Å, 6 Mn at 3.21–3.35 Å, 6 Dy at 3.65–4.25 Å
Mn ×3 at 0.7626 0.0000 0.5000; neighbours 4 Ga at 2.71–2.75 Å, 2 Mn at 2.90 Å, 6 Dy at 3.21–3.35 Å
Ga ×2 at 0.3333 0.6667 0.5000; neighbours 3 Mn at 2.75 Å, 6 Dy at 3.00 Å
Ga ×1 at 0.0000 0.0000 0.0000; neighbours 6 Mn at 2.71 Å, 3 Dy at 2.98 Å
Volume 61.2 Å³ per formula unit, formation energy -1.38 eV per formula unit
Same arrangement of atoms: RhNiP, MgNdGa, MgNdIn, MgSmGa